# Relaxed crystal structures (computed, machine-learned potential, ±3 kJ/mol per atom)

CaAl2Si3O10
Space group Cc (No. 9), 64 atoms in the conventional cell
Cell: a = 15.831 Å, b = 11.210 Å, c = 7.255 Å, β = 114.38 °
Ca ×4 at 0.7052 0.4761 0.4053; neighbours 7 O at 2.34–2.99 Å
Al ×4 at 0.8817 0.8663 0.6211; neighbours 4 O at 1.69–1.90 Å
Al ×4 at 0.0110 0.1916 0.4942; neighbours 4 O at 1.70–1.82 Å
Si ×4 at 0.0108 0.0776 0.9090; neighbours 4 O at 1.60–1.69 Å
Si ×4 at 0.8272 0.3593 0.2414; neighbours 4 O at 1.55–1.69 Å, 1 Si at 2.36 Å
Si ×4 at 0.2085 0.7179 0.0827; neighbours 4 O at 1.57–1.69 Å, 1 Si at 2.36 Å
O ×4 at 0.9688 0.9390 0.8323; neighbours 1 Si at 1.69 Å, 2 Al at 1.78–1.82 Å
O ×4 at 0.0223 0.1483 0.7271; neighbours 1 Si at 1.61 Å, 1 Al at 1.70 Å, 1 Ca at 2.99 Å
O ×4 at 0.8237 0.4949 0.2779; neighbours 1 Si at 1.55 Å, 2 Ca at 2.42–2.60 Å
O ×4 at 0.7599 0.3242 0.9992; neighbours 2 Si at 1.68 Å, 1 Ca at 2.40 Å
O ×4 at 0.6111 0.4545 0.5807; neighbours 1 Si at 1.60 Å, 2 Ca at 2.34 Å
O ×4 at 0.9307 0.8593 0.4539; neighbours 1 Si at 1.60 Å, 1 Al at 1.69 Å
O ×4 at 0.2675 0.6024 0.0802; neighbours 1 Si at 1.60 Å, 1 Al at 1.74 Å
O ×4 at 0.7531 0.2842 0.3128; neighbours 2 Si at 1.69 Å, 1 Ca at 2.46 Å
O ×4 at 0.9149 0.7323 0.7973; neighbours 1 Si at 1.64 Å, 2 Al at 1.81–1.90 Å
O ×4 at 0.0999 0.2771 0.4884; neighbours 1 Si at 1.57 Å, 1 Al at 1.72 Å
Volume 293.2 Å³ per formula unit, formation energy -4745 kJ/mol

Ca2Al2SiO7
Space group P-42_1m (No. 113), 24 atoms in the conventional cell
Cell: a = 7.584 Å, c = 5.112 Å
Ca ×4 at 0.3441 0.8441 0.9848; neighbours 8 O at 2.38–2.94 Å
Al ×4 at 0.1443 0.6443 0.5262; neighbours 4 O at 1.71–1.78 Å
Si ×2 at 0.5000 0.5000 0.5000; neighbours 4 O at 1.63 Å
O ×4 at 0.1452 0.6452 0.1920; neighbours 1 Al at 1.71 Å, 3 Ca at 2.38–2.46 Å
O ×8 at 0.9070 0.1511 0.6786; neighbours 1 Si at 1.63 Å, 1 Al at 1.78 Å, 2 Ca at 2.47–2.94 Å
O ×2 at 0.0000 0.5000 0.6783; neighbours 2 Al at 1.73 Å, 2 Ca at 2.40 Å
Volume 147.0 Å³ per formula unit, formation energy -3986 kJ/mol
Same arrangement of atoms: K2CoV2O7, Be2Sm2GeO7, Ba2FeGe2O7, Be2Pr2GeO7

CaAl2Si2O8
Space group P-1 (No. 2), 52 atoms in the conventional cell
Cell: a = 8.125 Å, b = 8.747 Å, c = 9.431 Å, α = 89.69 °, β = 82.20 °, γ = 84.94 °
Ca ×2 at 0.2305 0.0767 0.0026; neighbours 7 O at 2.34–2.79 Å
Ca ×2 at 0.3109 0.4184 0.4247; neighbours 7 O at 2.28–2.76 Å
Al ×2 at 0.0002 0.4402 0.1893; neighbours 4 O at 1.71–1.76 Å
Al ×2 at 0.1199 0.0675 0.6902; neighbours 4 O at 1.70–1.77 Å
Al ×2 at 0.3883 0.7725 0.4523; neighbours 4 O at 1.71–1.77 Å
Al ×2 at 0.5232 0.2784 0.0549; neighbours 4 O at 1.73–1.77 Å
Si ×2 at 0.0962 0.7390 0.0543; neighbours 4 O at 1.59–1.64 Å
Si ×2 at 0.0235 0.7543 0.5456; neighbours 4 O at 1.58–1.64 Å
Si ×2 at 0.4987 0.0544 0.2937; neighbours 4 O at 1.60–1.64 Å
Si ×2 at 0.3933 0.4300 0.7939; neighbours 4 O at 1.58–1.65 Å
O ×2 at 0.0244 0.2852 0.0674; neighbours 1 Si at 1.63 Å, 1 Al at 1.76 Å, 1 Ca at 2.39 Å
O ×2 at 0.9983 0.8893 0.1408; neighbours 1 Si at 1.64 Å, 1 Al at 1.77 Å, 2 Ca at 2.44–2.79 Å
O ×2 at 0.0675 0.3681 0.3465; neighbours 1 Si at 1.63 Å, 1 Al at 1.74 Å, 1 Ca at 2.28 Å
O ×2 at 0.1275 0.5853 0.1409; neighbours 1 Si at 1.59 Å, 1 Al at 1.73 Å
O ×2 at 0.1049 0.2196 0.5712; neighbours 1 Si at 1.62 Å, 1 Al at 1.74 Å, 1 Ca at 2.76 Å
O ×2 at 0.0539 0.9045 0.6279; neighbours 1 Si at 1.58 Å, 1 Al at 1.70 Å
O ×2 at 0.2072 0.6751 0.4783; neighbours 1 Si at 1.64 Å, 1 Al at 1.75 Å, 1 Ca at 2.36 Å
O ×2 at 0.2050 0.4895 0.7863; neighbours 1 Si at 1.58 Å, 1 Al at 1.71 Å
O ×2 at 0.3170 0.0339 0.7470; neighbours 1 Si at 1.62 Å, 1 Al at 1.76 Å, 1 Ca at 2.44 Å
O ×2 at 0.4332 0.1226 0.1471; neighbours 1 Si at 1.64 Å, 1 Al at 1.77 Å, 1 Ca at 2.34 Å
O ×2 at 0.3664 0.9410 0.3622; neighbours 1 Si at 1.60 Å, 1 Al at 1.71 Å
O ×2 at 0.2726 0.8013 0.9897; neighbours 1 Si at 1.62 Å, 1 Al at 1.74 Å, 1 Ca at 2.40 Å
O ×2 at 0.4934 0.4352 0.1693; neighbours 1 Si at 1.62 Å, 1 Al at 1.73 Å, 1 Ca at 2.66 Å
O ×2 at 0.4099 0.2933 0.9101; neighbours 1 Si at 1.63 Å, 1 Al at 1.75 Å, 1 Ca at 2.57 Å
O ×2 at 0.5090 0.2002 0.3982; neighbours 1 Si at 1.63 Å, 1 Al at 1.76 Å, 1 Ca at 2.38 Å
O ×2 at 0.4745 0.3801 0.6293; neighbours 1 Si at 1.65 Å, 1 Al at 1.77 Å, 2 Ca at 2.49–2.59 Å
Volume 165.4 Å³ per formula unit, formation energy -4266 kJ/mol

* * *

# Relaxed crystal structures (±0.03 eV/atom)

Ca2Al2SiO7
Space group P2_12_12_1 (No. 19), 48 atoms in the conventional cell
Cell: a = 6.153 Å, b = 7.387 Å, c = 14.100 Å
Ca ×4; neighbours 7 O at 2.36–3.03 Å
Ca ×4; neighbours 7 O at 2.28–2.88 Å
Al ×4; neighbours 4 O at 1.70–1.82 Å
Al ×4; neighbours 4 O at 1.69–1.83 Å
Si ×4; neighbours 4 O at 1.60–1.67 Å
O ×4; neighbours 1 Si at 1.64 Å, 1 Al at 1.83 Å, 2 Ca at 2.43–3.03 Å
O ×4; neighbours 1 Si at 1.60 Å, 1 Al at 1.77 Å, 2 Ca at 2.46–2.88 Å
O ×4; neighbours 1 Si at 1.60 Å, 3 Ca at 2.35–2.61 Å
O ×4; neighbours 2 Al at 1.73–1.77 Å, 1 Ca at 2.36 Å
O ×4; neighbours 1 Al at 1.69 Å, 3 Ca at 2.33–2.91 Å
O ×4; neighbours 1 Si at 1.67 Å, 2 Al at 1.81 Å
O ×4; neighbours 1 Al at 1.70 Å, 3 Ca at 2.28–2.38 Å
Volume 160.2 Å³ per formula unit, formation energy −3.310 eV/atom

CaAl2Si3O12
Space group Cc (No. 9), 72 atoms in the conventional cell
Cell: a = 6.523 Å, b = 17.752 Å, c = 9.589 Å, β = 108.86 °
Ca ×4; neighbours 6 O at 2.29–2.62 Å
Al ×4; neighbours 4 O at 1.72–1.78 Å
Al ×4; neighbours 4 O at 1.71–1.79 Å
Si ×4; neighbours 4 O at 1.59–1.64 Å
Si ×4; neighbours 4 O at 1.60–1.63 Å
Si ×4; neighbours 4 O at 1.60–1.63 Å
O ×4; neighbours 1 Si at 1.59 Å, 1 Al at 1.71 Å
O ×4; neighbours 1 Si at 1.60 Å, 1 Al at 1.72 Å
O ×4; neighbours 1 Si at 1.60 Å, 1 Al at 1.73 Å
O ×4; neighbours 1 Si at 1.62 Å, 1 Al at 1.76 Å, 1 Ca at 2.37 Å
O ×4; neighbours 2 Si at 1.60–1.63 Å
O ×4; neighbours 1 Si at 1.61 Å, 1 Al at 1.72 Å
O ×4; neighbours 1 Ca at 2.59 Å
O ×4; neighbours 1 Si at 1.63 Å, 1 Al at 1.75 Å, 1 Ca at 2.29 Å
O ×4; neighbours 1 Si at 1.62 Å, 1 Al at 1.79 Å, 1 Ca at 2.36 Å
O ×4; neighbours 2 Si at 1.63 Å
O ×4; neighbours 1 Ca at 2.62 Å
O ×4; neighbours 1 Si at 1.63 Å, 1 Al at 1.78 Å, 1 Ca at 2.34 Å
Volume 262.7 Å³ per formula unit, formation energy −2.651 eV/atom

Ca2Al2SnSi6O22
Space group P2_1/c (No. 14), 66 atoms in the conventional cell
Cell: a = 7.202 Å, b = 7.866 Å, c = 16.255 Å, β = 102.25 °
Ca ×4; neighbours 8 O at 2.28–2.52 Å
Al ×4; neighbours 4 O at 1.68–1.95 Å
Si ×4; neighbours 4 O at 1.59–1.64 Å
Si ×4; neighbours 4 O at 1.59–1.64 Å
Si ×4; neighbours 4 O at 1.61–1.63 Å
Sn ×2; neighbours 6 O at 2.00–2.08 Å
O ×4; neighbours 1 Si at 1.59 Å, 1 Sn at 2.00 Å
O ×4; neighbours 2 Si at 1.62 Å
O ×4; neighbours 1 Si at 1.63 Å, 1 Al at 1.74 Å, 1 Ca at 2.52 Å
O ×4; neighbours 1 Si at 1.61 Å, 1 Sn at 2.05 Å, 1 Ca at 2.35 Å
O ×4; neighbours 1 Si at 1.64 Å, 1 Al at 1.73 Å, 1 Ca at 2.48 Å
O ×4; neighbours 1 Si at 1.61 Å, 1 Sn at 2.08 Å, 1 Ca at 2.28 Å
O ×4; neighbours 1 Si at 1.59 Å, 1 Al at 1.68 Å
O ×4; neighbours 1 O at 1.36 Å, 2 Ca at 2.37 Å
O ×4; neighbours 1 O at 1.36 Å, 1 Al at 1.95 Å, 2 Ca at 2.41–2.44 Å
O ×4; neighbours 2 Si at 1.61–1.63 Å
O ×4; neighbours 2 Si at 1.63–1.64 Å
Volume 450.0 Å³ per formula unit, formation energy −2.777 eV/atom

SrCaAl4Si4O20
Space group Pm (No. 6), 30 atoms in the conventional cell
Cell: a = 5.291 Å, b = 12.944 Å, c = 5.324 Å, β = 113.20 °
Sr ×1; neighbours 10 O at 2.46–3.38 Å
Ca ×1; neighbours 8 O at 2.39–2.87 Å
Al ×2; neighbours 6 O at 1.83–1.99 Å
Al ×2; neighbours 6 O at 1.85–1.98 Å
Si ×2; neighbours 4 O at 1.61–1.65 Å
Si ×2; neighbours 4 O at 1.60–1.66 Å
O ×2; neighbours 2 Al at 1.89 Å
O ×2; neighbours 2 Al at 1.89 Å
O ×1; neighbours 2 Sr at 2.72–2.93 Å
O ×1; neighbours 1 Ca at 2.54 Å
O ×2; neighbours 1 Si at 1.62 Å, 1 Al at 1.86 Å, 1 Ca at 2.41 Å
O ×2; neighbours 1 Si at 1.61 Å, 1 Al at 1.85 Å, 1 Sr at 2.49 Å
O ×1; neighbours 2 Si at 1.66 Å, 2 Sr at 2.58–3.38 Å
O ×1; neighbours 2 Si at 1.65 Å, 1 Ca at 2.47 Å
O ×2; neighbours 1 Si at 1.64 Å, 2 Al at 1.96 Å, 1 Ca at 2.87 Å
O ×2; neighbours 1 Si at 1.64 Å, 2 Al at 1.98 Å, 1 Sr at 2.89 Å
O ×2; neighbours 1 Si at 1.61 Å, 1 Al at 1.85 Å, 1 Ca at 2.39 Å
O ×2; neighbours 1 Si at 1.60 Å, 1 Al at 1.83 Å, 1 Sr at 2.46 Å
Volume 335.2 Å³ per formula unit, formation energy −2.604 eV/atom

SrCa2Al6Si6O30
Space group P1 (No. 1), 90 atoms in the conventional cell
Cell: a = 5.834 Å, b = 13.565 Å, c = 13.947 Å, α = 69.31 °, β = 78.04 °, γ = 77.93 °
Sr: neighbours 9 to 10 O at 2.45–3.37 Å
Ca: neighbours 8 to 9 O at 2.37–3.14 Å
Al: neighbours 6 O at 1.83–1.99 Å
Si: neighbours 4 O at 1.60–1.66 Å
O: neighbours 0 to 2 Si at 1.60–1.66 Å, 0 to 2 Ca at 2.37–3.14 Å, 0 to 2 Sr at 2.45–3.37 Å, 0 to 2 Al at 1.83–1.99 Å
Volume 499.4 Å³ per formula unit, formation energy −2.603 eV/atom

SrCa3Al8Si8O40
Space group Pm (No. 6), 60 atoms in the conventional cell
Cell: a = 5.828 Å, b = 12.889 Å, c = 8.834 Å, β = 90.34 °
Sr ×1; neighbours 9 O at 2.44–3.13 Å
Ca ×1; neighbours 9 O at 2.37–3.12 Å
Ca ×1; neighbours 8 O at 2.38–2.93 Å
Ca ×1; neighbours 9 O at 2.37–2.92 Å
Al ×2; neighbours 6 O at 1.85–1.98 Å
Al ×2; neighbours 6 O at 1.85–1.96 Å
Al ×2; neighbours 6 O at 1.84–1.97 Å
Al ×2; neighbours 6 O at 1.83–1.98 Å
Si ×2; neighbours 4 O at 1.60–1.66 Å
Si ×2; neighbours 4 O at 1.61–1.65 Å
Si ×2; neighbours 4 O at 1.61–1.65 Å
Si ×2; neighbours 4 O at 1.61–1.65 Å
O ×2; neighbours 2 Al at 1.89 Å
O ×2; neighbours 2 Al at 1.89 Å
O ×2; neighbours 2 Al at 1.89 Å
O ×2; neighbours 2 Al at 1.88 Å
O ×2; neighbours 1 Si at 1.61 Å, 1 Al at 1.84 Å, 1 Ca at 2.37 Å
O ×2; neighbours 1 Si at 1.60 Å, 1 Al at 1.83 Å, 1 Sr at 2.44 Å
O ×2; neighbours 1 Si at 1.61 Å, 1 Al at 1.84 Å, 1 Ca at 2.37 Å
O ×2; neighbours 1 Si at 1.61 Å, 1 Al at 1.85 Å, 1 Ca at 2.38 Å
O ×2; neighbours 1 Si at 1.63 Å, 2 Al at 1.96 Å, 1 Ca at 2.88 Å
O ×2; neighbours 1 Si at 1.64 Å, 2 Al at 1.98 Å, 1 Sr at 2.91 Å
O ×2; neighbours 1 Si at 1.64 Å, 2 Al at 1.96 Å, 1 Ca at 2.84 Å
O ×2; neighbours 1 Si at 1.64 Å, 2 Al at 1.96 Å, 1 Ca at 2.93 Å
O ×1; neighbours 1 Ca at 2.55 Å
O ×1; neighbours 2 Ca at 2.53–3.12 Å
O ×1; neighbours 1 Ca at 2.56 Å, 1 Sr at 3.13 Å
O ×1; neighbours 1 Sr at 2.71 Å, 1 Ca at 2.92 Å
O ×2; neighbours 1 Si at 1.62 Å, 1 Al at 1.85 Å, 1 Ca at 2.41 Å
O ×2; neighbours 1 Si at 1.61 Å, 1 Al at 1.85 Å, 1 Sr at 2.47 Å
O ×2; neighbours 1 Si at 1.62 Å, 1 Al at 1.85 Å, 1 Ca at 2.40 Å
O ×2; neighbours 1 Si at 1.62 Å, 1 Al at 1.86 Å, 1 Ca at 2.40 Å
O ×1; neighbours 2 Si at 1.65 Å, 1 Ca at 2.46 Å
O ×1; neighbours 2 Si at 1.65 Å, 1 Ca at 2.45 Å
O ×1; neighbours 2 Si at 1.66 Å, 1 Ca at 2.51 Å
O ×1; neighbours 2 Si at 1.65 Å, 1 Sr at 2.52 Å
Volume 663.6 Å³ per formula unit, formation energy −2.603 eV/atom